# NbS2 polymorphs (calculated, machine-learned potential, ±0.5 kcal/mol)

A) P6_3/mmc, 62.5 Å³ per formula unit, relative energy 2.2 kcal/mol
   Nb: 6 S at 2.47 Å
   S: 3 Nb at 2.47 Å
B) P6_3/mmc, 56.4 Å³ per formula unit, relative energy 0.0 kcal/mol
   Nb: 6 S at 2.47 Å
   S: 3 Nb at 2.47 Å
C) R3m, 56.9 Å³ per formula unit, relative energy 0.2 kcal/mol
   Nb: 6 S at 2.47 Å
   S: 3 Nb at 2.47 Å
   S: 3 Nb at 2.47 Å
D) Cmc2_1, 85.5 Å³ per formula unit, relative energy 2.9 kcal/mol
   Nb: 6 S at 2.47 Å
   Nb: 6 S at 2.47 Å
   S: 3 Nb at 2.47 Å
   S: 3 Nb at 2.47 Å
   S: 3 Nb at 2.47 Å
   S: 3 Nb at 2.47 Å
E) Amm2, 52.3 Å³ per formula unit, relative energy 18.0 kcal/mol
   Nb: 7 S at 2.40–2.84 Å
   S: 3 Nb at 2.40–2.84 Å
   S: 4 Nb at 2.54 Å
F) R-3m, 57.9 Å³ per formula unit, relative energy 3.5 kcal/mol
   Nb: 6 S at 2.47 Å
   S: 3 Nb at 2.47 Å
G) P-3m1, 56.5 Å³ per formula unit, relative energy 2.7 kcal/mol
   Nb: 6 S at 2.47 Å
   S: 3 Nb at 2.47 Å
H) P-6m2, 114.4 Å³ per formula unit, relative energy 5.5 kcal/mol
   Nb: 6 S at 2.47 Å
   S: 3 Nb at 2.47 Å